## Bond lengths by coordination number (calculated)

| bond | neighbours | average length, median (Å) | average length, middle 80% (Å) | crystals | example |
| --- | --- | --- | --- | --- | --- |
| Ag(I)–O | 2 | 2.06 | 2.04–2.09 | 31 | Cs5AgSi3O9 |
| Ag(I)–O | 3 | 2.29 | 2.26–2.40 | 13 | Ag6Si2O7 |
| Ag(I)–O | 4 | 2.40 | 2.36–2.53 | 24 | Ag3PO4 |
| Ag(I)–O | 5 | 2.46 | 2.41–2.57 | 9 | AgLaP4O12 |
| Ag(I)–O | 6 | 2.54 | 2.51–2.64 | 5 | AgBaP3O9 |

---

bond  neighbours  average length, median (Å)  average length, middle 80% (Å)  crystals  example
Ag–O  1           2.22                        2.20–2.34                       32        Ag2MgCo2O4
Ag–O  2           2.08                        2.05–2.27                       181       AgLaO2
Ag–O  3           2.31                        2.26–2.49                       110       Ag4GeO4
Ag–O  4           2.36                        2.00–2.49                       252       AgHgO2
Ag–O  5           2.47                        2.40–2.55                       112       Ag2MgV4O11
Ag–O  6           2.50                        2.13–2.58                       188       AgNi7La5Sm3O24
Ag–O  7           2.55                        2.48–2.60                       20        AgMgNbO3
Ag–O  8           2.57                        2.40–2.64                       29        AgYbMo2O8

---

## Lowest-energy products of mixtures of solids, 0 K

Ag2O + CO2 ⟶ Ag2CO3   -12 ± 2 kcal/mol
3 SiBr4 + 4 Nd ⟶ 3 Si + 4 NdBr3   -482 ± 9 kcal/mol
3 PbCl4 + 2 Ir ⟶ 2 IrCl3 + 3 PbCl2   -132 ± 8 kcal/mol
3 OsCl4 + 4 Ho ⟶ 3 Os + 4 HoCl3   -752 ± 9 kcal/mol
ZnO + PbO: no products of lower energy found
9 Sm2S3 + 8 CuS ⟶ Sm10S19 + 8 CuSmS2   -43 ± 20 kcal/mol
NaCl + Zn: no products of lower energy found
AlF3 + LuF3: no products of lower energy found
NaF + Zn: no products of lower energy found
NdI3 + TcI4: no products of lower energy found

---

Ag2O + BeO: no products of lower energy found

Co2S3 + 2 La → 2 Co + La2S3
Formation energies (kcal/mol): Co2S3 -60; La 0; Co 0; La2S3 -287.
ΔE = 2×(0) + 1×(-287) − 1×(-60) − 2×(0) = -227 ± 6 kcal/mol

PdS2 + SrS: no products of lower energy found

---

## Crystal structures (±0.9 kcal/mol per atom)

### Ag2Te4O11
Space group P-1 (No. 2), 34 atoms in the conventional cell
Cell: a = 7.250 Å, b = 7.342 Å, c = 9.587 Å, α = 95.46 °, β = 93.38 °, γ = 119.50 °
Ag ×2 at 0.9912 0.1751 0.3514
Ag ×2 at 0.7651 0.2763 0.0112
Te ×2 at 0.4902 0.6908 0.3138
Te ×2 at 0.7762 0.7835 0.0011
Te ×2 at 0.4870 0.1867 0.3104
Te ×2 at 0.9978 0.6788 0.3288
O ×2 at 0.9412 0.6966 0.1377
O ×2 at 0.5351 0.6830 0.1189
O ×2 at 0.2292 0.2332 0.6210
O ×2 at 0.2316 0.6352 0.7341
O ×2 at 0.7829 0.9980 0.6377
O ×2 at 0.0789 0.9420 0.8987
O ×2 at 0.7950 0.3967 0.7598
O ×2 at 0.3936 0.0944 0.1149
O ×2 at 0.5891 0.9903 0.3297
O ×2 at 0.6099 0.3160 0.5036
O ×2 at 0.6126 0.6101 0.6980
Volume 219.4 Å³ per formula unit, formation energy -373 kcal/mol

### Ag2TeO6
Space group Fdd2 (No. 43), 72 atoms in the conventional cell
Cell: a = 5.542 Å, b = 16.045 Å, c = 10.694 Å
Ag ×16 at 0.9171 0.4119 0.3474
Te ×8 at 0.5000 0.5000 0.2172
O ×16 at 0.2473 0.4792 0.3506
O ×16 at 0.2989 0.4546 0.0914
O ×16 at 0.6164 0.3891 0.2528
Volume 118.9 Å³ per formula unit, formation energy -44 kcal/mol

### Ag2Te2O7
Space group Imma (No. 74), 44 atoms in the conventional cell
Cell: a = 7.240 Å, b = 10.106 Å, c = 7.573 Å
Ag ×4 at 0.5000 0.0000 0.5000
Ag ×4 at 0.7500 0.7500 0.7500
Te ×4 at 0.5000 0.0000 0.0000
Te ×4 at 0.2500 0.2500 0.7500
O ×16 at 0.7023 0.8798 0.0747
O ×4 at 0.0000 0.7500 0.1612
O ×8 at 0.5000 0.0851 0.2137
Volume 138.5 Å³ per formula unit, formation energy -211 kcal/mol

### AgVTeO5
Space group P2_1/c (No. 14), 32 atoms in the conventional cell
Cell: a = 5.828 Å, b = 11.281 Å, c = 6.788 Å, β = 102.55 °
V ×4 at 0.3189 0.1197 0.5883
Ag ×4 at 0.1981 0.7944 0.6912
Te ×4 at 0.7594 0.9393 0.9014
O ×4 at 0.1249 0.9077 0.0138
O ×4 at 0.5299 0.2992 0.0302
O ×4 at 0.1373 0.2078 0.6766
O ×4 at 0.4391 0.4853 0.2790
O ×4 at 0.8397 0.5476 0.1432
Volume 108.9 Å³ per formula unit, formation energy -281 kcal/mol

### TlAgV2O6
Space group C2/c (No. 15), 40 atoms in the conventional cell
Cell: a = 10.711 Å, b = 10.151 Å, c = 5.818 Å, β = 102.56 °
Tl ×4 at 0.0000 0.2934 0.7500
V ×8 at 0.7854 0.4170 0.2196
Ag ×4 at 0.0000 0.8948 0.7500
O ×8 at 0.8459 0.5135 0.4803
O ×8 at 0.1638 0.2648 0.2266
O ×8 at 0.3735 0.5796 0.8428
Volume 154.4 Å³ per formula unit, formation energy -428 kcal/mol

### AgTmW2O8
Space group C2/m (No. 12), 48 atoms in the conventional cell
Cell: a = 9.787 Å, b = 10.612 Å, c = 7.156 Å, β = 126.84 °
Tm ×4 at 0.0000 0.6926 0.5000
Ag ×4 at 0.8139 0.5000 0.9823
W ×4 at 0.2928 0.5000 0.5303
W ×4 at 0.0000 0.8336 0.0000
O ×8 at 0.2726 0.6252 0.7456
O ×8 at 0.0484 0.7332 0.8499
O ×8 at 0.6695 0.3690 0.5874
O ×4 at 0.5223 0.5000 0.8389
O ×4 at 0.9420 0.5000 0.6329
Volume 148.7 Å³ per formula unit, formation energy -673 kcal/mol

### AgVUO6
Space group P2_1/c (No. 14), 36 atoms in the conventional cell
Cell: a = 5.910 Å, b = 8.316 Å, c = 10.378 Å, β = 99.66 °
U ×4 at 0.0160 0.0215 0.3174
V ×4 at 0.8650 0.1499 0.9567
Ag ×4 at 0.5387 0.7160 0.3284
O ×4 at 0.6905 0.5869 0.1396
O ×4 at 0.9375 0.5641 0.3966
O ×4 at 0.3944 0.8617 0.0168
O ×4 at 0.7205 0.5451 0.7704
O ×4 at 0.8705 0.2096 0.7864
O ×4 at 0.0481 0.8487 0.4924
Volume 125.7 Å³ per formula unit, formation energy -504 kcal/mol

### Ag3V5U7O35
Space group Pm (No. 6), 50 atoms in the conventional cell
Cell: a = 7.257 Å, b = 7.248 Å, c = 14.752 Å, β = 90.48 °
U ×1 at 0.9993 0.5000 0.2738
U ×1 at 0.5043 0.0000 0.7268
U ×1 at 0.9976 0.0000 0.8562
U ×1 at 0.9989 0.0000 0.1446
U ×1 at 0.4930 0.5000 0.9969
U ×1 at 0.0028 0.5000 0.5624
U ×1 at 0.5017 0.0000 0.4372
V ×1 at 0.9954 0.5000 0.0542
V ×1 at 0.4985 0.0000 0.9469
V ×1 at 0.0022 0.0000 0.6318
V ×1 at 0.0011 0.0000 0.3691
V ×1 at 0.5022 0.5000 0.4975
Ag ×2 at 0.5005 0.7651 0.2066
Ag ×1 at 0.7773 0.5000 0.7961
O ×2 at 0.9971 0.6760 0.1327
O ×1 at 0.6751 0.0000 0.8701
O ×1 at 0.3227 0.0000 0.8694
O ×2 at 0.9914 0.2471 0.8516
O ×1 at 0.2496 0.0000 0.1530
O ×1 at 0.7482 0.0000 0.1526
O ×1 at 0.0004 0.5000 0.6849
O ×1 at 0.4992 0.0000 0.3115
O ×1 at 0.8240 0.0000 0.7082
O ×2 at 0.0004 0.1799 0.2932
O ×1 at 0.1826 0.0000 0.7069
O ×1 at 0.7527 0.5000 0.2726
O ×2 at 0.5110 0.2443 0.7260
O ×1 at 0.2457 0.5000 0.2738
O ×2 at 0.5023 0.3020 0.4322
O ×1 at 0.3089 0.5000 0.5618
O ×1 at 0.6960 0.5000 0.5634
O ×2 at 0.0005 0.1950 0.5675
O ×1 at 0.1972 0.0000 0.4327
O ×1 at 0.8058 0.0000 0.4316
O ×1 at 0.4928 0.5000 0.1224
O ×1 at 0.4985 0.5000 0.8749
O ×1 at 0.8003 0.5000 0.9904
O ×2 at 0.4981 0.1945 0.0111
O ×1 at 0.1874 0.5000 0.9909
O ×1 at 0.9983 0.0000 0.0033
O ×1 at 0.0008 0.5000 0.4340
O ×1 at 0.5042 0.0000 0.5645
Volume 775.8 Å³ per formula unit, formation energy -3075 kcal/mol

---

## Crystal structures (±0.03 eV/atom)

Ag7Pb3O9
Space group P-1 (No. 2), 76 atoms in the conventional cell
Cell: a = 8.671 Å, b = 8.692 Å, c = 15.482 Å, α = 97.32 °, β = 97.67 °, γ = 95.05 °
Ag ×2; neighbours 2 O at 2.10 Å
Ag ×2; neighbours 2 O at 2.11 Å
Ag ×2; neighbours 2 O at 2.10 Å
Ag ×2; neighbours 2 O at 2.11 Å
Ag ×2; neighbours 2 O at 2.12 Å
Ag ×2; neighbours 3 O at 2.29 Å
Ag ×2; neighbours 3 O at 2.25–2.32 Å
Ag ×2; neighbours 2 O at 2.12 Å
Ag ×2; neighbours 2 O at 2.12 Å
Ag ×1; neighbours 2 O at 2.10 Å
Ag ×2; neighbours 3 O at 2.28 Å
Ag ×2; neighbours 3 O at 2.27 Å
Ag ×2; neighbours 3 O at 2.28 Å
Ag ×1; neighbours 2 O at 2.10 Å
Ag ×2; neighbours 3 O at 2.24–2.31 Å
Pb ×2; neighbours 6 O at 2.19 Å
Pb ×2; neighbours 6 O at 2.15–2.21 Å
Pb ×2; neighbours 6 O at 2.14–2.21 Å
Pb ×2; neighbours 6 O at 2.19 Å
Pb ×2; neighbours 6 O at 2.15–2.21 Å
Pb ×2; neighbours 6 O at 2.15–2.22 Å
O ×2; neighbours 2 Ag at 2.10–2.28 Å, 2 Pb at 2.19 Å
O ×2; neighbours 2 Ag at 2.12–2.28 Å, 2 Pb at 2.20 Å
O ×2; neighbours 2 Ag at 2.10–2.28 Å, 2 Pb at 2.20 Å
O ×2; neighbours 2 Ag at 2.12–2.32 Å, 2 Pb at 2.20 Å
O ×2; neighbours 2 Pb at 2.14 Å, 1 Ag at 2.25 Å
O ×2; neighbours 2 Ag at 2.11–2.29 Å, 2 Pb at 2.19 Å
O ×2; neighbours 2 Pb at 2.15 Å, 1 Ag at 2.24 Å
O ×2; neighbours 2 Ag at 2.11–2.29 Å, 2 Pb at 2.19 Å
O ×2; neighbours 2 Ag at 2.11–2.29 Å, 2 Pb at 2.19–2.21 Å
O ×2; neighbours 2 Ag at 2.12–2.31 Å, 2 Pb at 2.20 Å
O ×2; neighbours 2 Ag at 2.12–2.31 Å, 2 Pb at 2.19–2.21 Å
O ×2; neighbours 2 Ag at 2.12–2.31 Å, 2 Pb at 2.19–2.21 Å
O ×2; neighbours 2 Ag at 2.11–2.29 Å, 2 Pb at 2.19 Å
O ×2; neighbours 2 Ag at 2.10–2.28 Å, 2 Pb at 2.20 Å
O ×2; neighbours 2 Ag at 2.12–2.29 Å, 2 Pb at 2.20–2.22 Å
O ×2; neighbours 2 Ag at 2.10–2.27 Å, 2 Pb at 2.20 Å
O ×2; neighbours 2 Ag at 2.12–2.28 Å, 2 Pb at 2.20 Å
O ×2; neighbours 2 Ag at 2.11–2.29 Å, 2 Pb at 2.20 Å
Volume 285.1 Å³ per formula unit, formation energy -0.543 eV/atom

---

AgPdO2
Space group P2/m (No. 10), 8 atoms in the conventional cell
Cell: a = 6.155 Å, b = 3.003 Å, c = 6.284 Å, β = 117.07 °
Ag ×1; neighbours 2 O at 2.09 Å
Ag ×1; neighbours 6 O at 2.19–2.70 Å
Pd ×1; neighbours 6 O at 1.99 Å
Pd ×1; neighbours 4 O at 2.01 Å
O ×2; neighbours 3 Pd at 2.01 Å, 2 Ag at 2.70 Å
O ×2; neighbours 2 Pd at 1.99 Å, 2 Ag at 2.09–2.19 Å
Volume 51.7 Å³ per formula unit, formation energy -0.385 eV/atom

---

AgPdO3
Space group C2/m (No. 12), 40 atoms in the conventional cell
Cell: a = 10.225 Å, b = 7.226 Å, c = 6.745 Å, β = 98.44 °
Ag ×4; neighbours 6 O at 2.00–2.75 Å
Ag ×4; neighbours 2 O at 2.23 Å
Pd ×4; neighbours 4 O at 1.98–2.02 Å
Pd ×4; neighbours 4 O at 2.02 Å
O ×8; neighbours 1 O at 1.41 Å, 2 Pd at 1.98–2.02 Å
O ×8; neighbours 1 O at 1.41 Å, 2 Ag at 2.00–2.23 Å
O ×4; neighbours 2 Pd at 2.03 Å, 2 Ag at 2.06–2.54 Å
O ×4; neighbours 2 Pd at 2.02 Å, 2 Ag at 2.06–2.75 Å
Volume 61.6 Å³ per formula unit, formation energy -0.079 eV/atom

---

Ag2ZnPrO6
Space group Pc (No. 7), 20 atoms in the conventional cell
Cell: a = 5.339 Å, b = 5.443 Å, c = 9.858 Å, β = 114.52 °
Pr ×2; neighbours 7 O at 2.15–3.00 Å
Zn ×2; neighbours 5 O at 1.98–2.25 Å
Ag ×2; neighbours 5 O at 1.99–2.69 Å
Ag ×2; neighbours 4 O at 1.98–2.02 Å
O ×2; neighbours 1 Ag at 2.02 Å, 1 Zn at 2.09 Å, 1 Pr at 2.15 Å
O ×2; neighbours 2 Ag at 1.98–2.69 Å, 1 Zn at 2.06 Å, 1 Pr at 2.15 Å
O ×2; neighbours 2 Ag at 1.98 Å, 1 Zn at 2.25 Å, 1 Pr at 2.39 Å
O ×2; neighbours 1 Zn at 1.98 Å, 1 Ag at 1.99 Å, 1 Pr at 2.18 Å
O ×2; neighbours 2 Ag at 2.02–2.03 Å, 2 Pr at 2.36–3.00 Å
O ×2; neighbours 1 Ag at 1.99 Å, 1 Zn at 2.03 Å, 1 Pr at 2.17 Å
Volume 130.3 Å³ per formula unit, formation energy -1.191 eV/atom

---

AgPtO2
Space group C2/m (No. 12), 16 atoms in the conventional cell
Cell: a = 10.528 Å, b = 3.061 Å, c = 6.428 Å, β = 94.44 °
Ag ×4; neighbours 3 O at 2.13–2.45 Å
Pt ×4; neighbours 5 O at 2.00–2.20 Å
O ×4; neighbours 3 Pt at 2.03–2.20 Å, 1 Ag at 2.14 Å
O ×4; neighbours 2 Pt at 2.00 Å, 2 Ag at 2.13–2.45 Å
Volume 51.6 Å³ per formula unit, formation energy -0.364 eV/atom

---

Rb3AgO2
Space group P2_12_12_1 (No. 19), 96 atoms in the conventional cell
Cell: a = 12.697 Å, b = 12.752 Å, c = 14.166 Å
Rb ×4; neighbours 4 O at 2.82–3.11 Å
Rb ×4; neighbours 4 O at 2.65–3.16 Å
Rb ×4; neighbours 4 O at 2.84–2.96 Å
Rb ×4; neighbours 4 O at 2.80–3.11 Å
Rb ×4; neighbours 4 O at 2.81–3.36 Å
Rb ×4; neighbours 4 O at 2.71–3.28 Å
Rb ×4; neighbours 4 O at 2.82–3.17 Å
Rb ×4; neighbours 4 O at 2.76–2.95 Å
Rb ×4; neighbours 4 O at 2.87–3.16 Å
Rb ×4; neighbours 4 O at 2.64–3.24 Å
Rb ×4; neighbours 3 O at 2.80–2.90 Å
Rb ×4; neighbours 4 O at 2.78–2.93 Å
Ag ×4; neighbours 2 O at 2.01–2.04 Å
Ag ×4; neighbours 2 O at 2.01 Å
Ag ×4; neighbours 2 O at 2.01 Å
Ag ×4; neighbours 2 O at 2.03 Å
O ×4; neighbours 1 Ag at 2.04 Å, 7 Rb at 2.82–3.36 Å
O ×4; neighbours 1 Ag at 2.01 Å, 5 Rb at 2.76–2.87 Å
O ×4; neighbours 1 Ag at 2.01 Å, 5 Rb at 2.65–2.94 Å
O ×4; neighbours 1 Ag at 2.03 Å, 6 Rb at 2.77–3.11 Å
O ×4; neighbours 1 Ag at 2.01 Å, 6 Rb at 2.64–3.11 Å
O ×4; neighbours 1 Ag at 2.03 Å, 6 Rb at 2.71–3.16 Å
O ×4; neighbours 1 Ag at 2.03 Å, 6 Rb at 2.81–3.28 Å
O ×4; neighbours 1 Ag at 2.01 Å, 6 Rb at 2.68–3.17 Å
Volume 143.4 Å³ per formula unit, formation energy -1.059 eV/atom

---

RbAgO3
Space group Pm-3m (No. 221), 5 atoms in the conventional cell
Cell: a = 4.176 Å
Rb ×1; neighbours 12 O at 2.95 Å
Ag ×1; neighbours 6 O at 2.09 Å
O ×3; neighbours 2 Ag at 2.09 Å, 4 Rb at 2.95 Å
Volume 72.8 Å³ per formula unit, formation energy -0.002 eV/atom
Same arrangement of atoms: SrSbO3, SrHgO3, CsYbF3, YbNbO3

---

RbAgO2
Space group Pmmm (No. 47), 4 atoms in the conventional cell
Cell: a = 3.025 Å, b = 3.726 Å, c = 5.981 Å
Rb ×1; neighbours 8 O at 2.92 Å
Ag ×1; neighbours 4 O at 2.01 Å
O ×2; neighbours 2 Ag at 2.01 Å, 4 Rb at 2.92 Å
Volume 67.4 Å³ per formula unit, formation energy -0.711 eV/atom

---

## Reaction energies between solids at 0 K

3 Ag2O + 2 GaN ⟶ 2 Ag3N + Ga2O3   -22 ± 10 kcal/mol
3 ZnS + 2 AlI3 ⟶ 3 ZnI2 + Al2S3   -19 ± 7 kcal/mol
ScBr3 + LaCl3 ⟶ ScCl3 + LaBr3   -12 ± 1.3 kcal/mol
3 Na2S + 2 ScI3 ⟶ 6 NaI + Sc2S3   -165 ± 9 kcal/mol
Sr3N2 + La2O3 ⟶ 3 SrO + 2 LaN   -59 ± 8 kcal/mol
3 NaCl + GaF3 ⟶ 3 NaF + GaCl3   29 ± 1.7 kcal/mol
3 MgI2 + Al2O3 ⟶ 3 MgO + 2 AlI3   89 ± 5 kcal/mol
2 LiI + Rb2Te ⟶ Li2Te + 2 RbI   -31 ± 5 kcal/mol
6 RbF + La2S3 ⟶ 3 Rb2S + 2 LaF3   11 ± 9 kcal/mol
2 ScF3 + La2O3 ⟶ Sc2O3 + 2 LaF3   -66 ± 5 kcal/mol

---

Ag2O + ZnS = Ag2S + ZnO
Formation energies (kJ/mol): Ag2O −35; ZnS −202; Ag2S −30; ZnO −352.
ΔE = 1×(−30) + 1×(−352) − 1×(−35) − 1×(−202) = −145 ± 11 kJ/mol

Zn3N2 + 2 YI3 = 3 ZnI2 + 2 YN
Formation energies (kJ/mol): Zn3N2 −23.1; YI3 −631.4; ZnI2 −217.1; YN −371.9.
ΔE = 3×(−217.1) + 2×(−371.9) − 1×(−23.1) − 2×(−631.4) ≈ −109 ± 40 kJ/mol